Crystal structures of Li2MgAg (computed, machine-learned potential, ±7 meV/atom)

a) Immm, 70.1 Å³ per formula unit, energy above the lowest 22 meV/atom
   Li: 4 Li at 2.87 Å, 4 Ag at 2.91–2.97 Å, 4 Mg at 2.93 Å
   Mg: 4 Ag at 2.87 Å, 8 Li at 2.93 Å
   Ag: 4 Mg at 2.87 Å, 8 Li at 2.91–2.97 Å
b) F-43m, 70.0 Å³ per formula unit, energy above the lowest 0 meV/atom
   Li: 4 Li at 2.83 Å, 4 Mg at 2.83 Å, 6 Ag at 3.27 Å
   Li: 4 Ag at 2.83 Å, 4 Li at 2.83 Å, 6 Mg at 3.27 Å
   Mg: 10 Li at 2.83–3.27 Å, 4 Ag at 2.83 Å
   Ag: 4 Mg at 2.83 Å, 10 Li at 2.83–3.27 Å